Polymorphs of KSrPrSbO6 (calculated, ±7 meV/atom)

A) P4_2/nnm, 141.6 Å³ per formula unit, energy above the lowest 0 meV/atom
   K: 12 O at 2.82–3.13 Å
   Sr: 12 O at 2.60–3.04 Å
   Sr: 12 O at 2.72–3.27 Å
   Pr: 6 O at 2.19 Å
   Sb: 6 O at 1.98 Å
   O: 1 Sb at 1.98 Å, 1 Pr at 2.19 Å, 2 Sr at 2.72–3.04 Å, 2 K at 2.82–3.13 Å
   O: 1 Sb at 1.98 Å, 1 Pr at 2.19 Å, 2 Sr at 2.60–3.27 Å, 2 K at 2.96 Å
B) F-43m, 143.0 Å³ per formula unit, energy above the lowest 22 meV/atom
   K: 12 O at 2.94 Å
   Sr: 12 O at 2.94 Å
   Pr: 6 O at 2.18 Å
   Sb: 6 O at 1.97 Å
   O: 1 Sb at 1.97 Å, 1 Pr at 2.18 Å, 2 Sr at 2.94 Å, 2 K at 2.94 Å